Crystal structure (computed, machine-learned potential, ±0.03 eV/atom)

### AgBa2InS4
Space group P2_1/c (No. 14), 32 atoms in the conventional cell
Cell: a = 8.336 Å, b = 7.240 Å, c = 14.533 Å, β = 106.81 °
Ba ×4 at 0.5553 0.6559 0.3575
Ba ×4 at 0.0554 0.6577 0.3645
In ×4 at 0.6876 0.6816 0.1225
Ag ×4 at 0.1778 0.6381 0.1016
S ×4 at 0.6008 0.2575 0.4697
S ×4 at 0.7451 0.4241 0.2331
S ×4 at 0.7566 0.9229 0.2537
S ×4 at 0.8817 0.7540 0.0285
Volume 209.9 Å³ per formula unit, formation energy -1.544 eV/atom